## Crystal structures (calculated, ±0.05 eV per atom)

### BaTmFe4O7
Space group C2 (No. 5), 26 atoms in the conventional cell
Cell: a = 8.646 Å, b = 9.136 Å, c = 6.130 Å, β = 133.79 °
Ba ×2 at 0.0000 0.2538 0.5000; neighbours 10 O at 2.69–3.61 Å
Tm ×2 at 0.0000 0.0025 0.0000; neighbours 6 O at 2.21–2.26 Å
Fe ×4 at 0.4752 0.1152 0.7412; neighbours 4 O at 1.92–2.02 Å
Fe ×4 at 0.7591 0.3800 0.7786; neighbours 4 O at 1.95–2.04 Å
O ×4 at 0.7985 0.4784 0.0988; neighbours 2 Fe at 1.92–1.96 Å, 1 Tm at 2.22 Å, 1 Ba at 2.71 Å
O ×4 at 0.8034 0.0278 0.5065; neighbours 2 Fe at 1.92–1.97 Å, 1 Tm at 2.23 Å, 2 Ba at 2.69–3.61 Å
O ×2 at 0.0000 0.2442 0.0000; neighbours 2 Fe at 1.95 Å, 1 Tm at 2.21 Å, 2 Ba at 3.07 Å
O ×2 at 0.5000 0.2557 0.0000; neighbours 2 Fe at 1.93 Å, 1 Tm at 2.26 Å, 2 Ba at 3.12 Å
O ×2 at 0.5000 0.2451 0.5000; neighbours 4 Fe at 2.02–2.04 Å
Volume 174.8 Å³ per formula unit, formation energy -28.85 eV per formula unit

### RbCrSe2
Space group R3m (No. 160), 12 atoms in the conventional cell
Cell: a = 3.809 Å, c = 23.049 Å
Rb ×3 at 0.3333 0.6667 0.5007; neighbours 6 Se at 3.31–3.36 Å
Cr ×3 at 0.6667 0.3333 0.3355; neighbours 6 Se at 2.57 Å
Se ×3 at 0.0000 0.0000 0.6108; neighbours 3 Cr at 2.57 Å, 3 Rb at 3.36 Å
Se ×3 at 0.0000 0.0000 0.3931; neighbours 3 Cr at 2.57 Å, 3 Rb at 3.31 Å
Volume 96.5 Å³ per formula unit, formation energy -4.07 eV per formula unit
Same arrangement of atoms: CsTiS2

### Ca3SiO
Space group Imma (No. 74), 20 atoms in the conventional cell
Cell: a = 6.628 Å, b = 9.374 Å, c = 6.654 Å
Ca ×4 at 0.5000 0.7500 0.9598; neighbours 2 O at 2.36 Å, 4 Si at 3.07–3.59 Å
Ca ×8 at 0.7500 0.5206 0.2500; neighbours 2 O at 2.36 Å, 4 Si at 3.18–3.46 Å
Si ×4 at 0.0000 0.7500 0.0012; neighbours 12 Ca at 3.07–3.59 Å
O ×4 at 0.0000 0.5000 0.5000; neighbours 6 Ca at 2.36 Å
Volume 103.4 Å³ per formula unit, formation energy -8.05 eV per formula unit

### ScN
Space group F-43m (No. 216), 8 atoms in the conventional cell
Cell: a = 4.867 Å
Sc ×4 at 0.0000 0.0000 0.5000; neighbours 4 N at 2.11 Å
N ×4 at 0.7500 0.7500 0.2500; neighbours 4 Sc at 2.11 Å
Volume 28.8 Å³ per formula unit, formation energy -3.45 eV per formula unit
Same arrangement of atoms: BSb, CuI, CoN, AuN

### Mg2Bi3O8
Space group P1 (No. 1), 26 atoms in the conventional cell
Cell: a = 6.697 Å, b = 6.719 Å, c = 8.512 Å, α = 82.73 °, β = 80.52 °, γ = 69.81 °
Mg ×1 at 0.7429 0.5852 0.9966; neighbours 5 O at 2.01–2.28 Å
Mg ×1 at 0.4135 0.2477 0.4577; neighbours 5 O at 1.92–2.45 Å
Mg ×1 at 0.5499 0.7339 0.6504; neighbours 5 O at 2.00–2.16 Å
Mg ×1 at 0.2612 0.4141 0.1113; neighbours 4 O at 1.95–2.08 Å
Bi ×1 at 0.0945 0.6891 0.6628; neighbours 5 O at 2.08–2.37 Å
Bi ×1 at 0.3478 0.8609 0.2326; neighbours 6 O at 2.07–2.19 Å
Bi ×1 at 0.1449 0.1414 0.7929; neighbours 7 O at 2.02–2.76 Å
Bi ×1 at 0.8443 0.8715 0.2344; neighbours 6 O at 2.03–2.23 Å
Bi ×1 at 0.8811 0.3291 0.4344; neighbours 7 O at 2.22–2.92 Å
Bi ×1 at 0.6340 0.1504 0.7974; neighbours 7 O at 2.22–2.70 Å
O ×1 at 0.2697 0.8168 0.8269; neighbours 2 Bi at 2.05–2.37 Å, 1 Mg at 2.16 Å
O ×1 at 0.1027 0.7510 0.3849; neighbours 3 Bi at 2.19–2.34 Å
O ×1 at 0.2645 0.1778 0.2948; neighbours 2 Mg at 2.02–2.08 Å, 2 Bi at 2.12–2.56 Å
O ×1 at 0.7833 0.7266 0.7724; neighbours 2 Mg at 2.00–2.04 Å, 2 Bi at 2.08–2.70 Å
O ×1 at 0.8516 0.3008 0.9044; neighbours 1 Mg at 2.01 Å, 2 Bi at 2.02–2.38 Å
O ×1 at 0.7084 0.1497 0.3411; neighbours 1 Mg at 1.99 Å, 2 Bi at 2.03–2.22 Å
O ×1 at 0.9562 0.5822 0.1402; neighbours 2 Mg at 1.95–2.02 Å, 2 Bi at 2.04–2.92 Å
O ×1 at 0.4535 0.0511 0.6439; neighbours 2 Mg at 1.92–2.00 Å, 2 Bi at 2.17–2.22 Å
O ×1 at 0.5790 0.4226 0.6090; neighbours 2 Mg at 2.10–2.45 Å, 2 Bi at 2.24 Å
O ×1 at 0.4645 0.5676 0.1373; neighbours 2 Mg at 2.02–2.07 Å, 1 Bi at 2.07 Å
O ×1 at 0.9661 0.0624 0.6206; neighbours 4 Bi at 2.22–2.40 Å
O ×1 at 0.0817 0.9902 0.1072; neighbours 3 Bi at 2.10–2.76 Å
O ×1 at 0.2849 0.3170 0.8979; neighbours 1 Mg at 1.97 Å, 2 Bi at 2.09–2.29 Å
O ×1 at 0.6084 0.9227 0.0778; neighbours 3 Bi at 2.14–2.68 Å, 1 Mg at 2.28 Å
O ×1 at 0.1155 0.3737 0.5911; neighbours 1 Mg at 2.08 Å, 3 Bi at 2.16–2.33 Å
O ×1 at 0.5954 0.7644 0.3929; neighbours 1 Mg at 2.16 Å, 3 Bi at 2.19–2.90 Å
Volume 176.8 Å³ per formula unit, formation energy -19.75 eV per formula unit

### HgNCl
Space group P1 (No. 1), 12 atoms in the conventional cell
Cell: a = 3.855 Å, b = 8.696 Å, c = 10.315 Å, α = 92.49 °, β = 100.75 °, γ = 101.68 °
Hg ×1 at 0.7198 0.6771 0.1818; neighbours 4 Cl at 2.31–3.05 Å
Hg ×1 at 0.5453 0.7042 0.8878
Hg ×1 at 0.8390 0.2236 0.3910
Hg ×1 at 0.9955 0.1755 0.6829; neighbours 4 Cl at 2.31–3.05 Å
N ×1 at 0.6488 0.1409 0.0502; neighbours 1 N at 1.10 Å
N ×1 at 0.7915 0.1070 0.9744; neighbours 1 N at 1.10 Å
N ×1 at 0.5899 0.6542 0.4767; neighbours 1 N at 1.10 Å
N ×1 at 0.4062 0.6245 0.5457; neighbours 1 N at 1.10 Å
Cl ×1 at 0.2528 0.9606 0.6588; neighbours 2 Hg at 2.31–3.05 Å
Cl ×1 at 0.2093 0.8879 0.2353; neighbours 2 Hg at 2.31–3.05 Å
Cl ×1 at 0.7558 0.3832 0.7469; neighbours 2 Hg at 2.31–3.05 Å
Cl ×1 at 0.2462 0.4613 0.1686; neighbours 2 Hg at 2.32–3.05 Å
Volume 82.9 Å³ per formula unit, formation energy -0.96 eV per formula unit


## Crystal structures (±0.03 eV per atom)

Rb2SnSe3
Space group P-1 (No. 2), 12 atoms in the conventional cell
Cell: a = 7.087 Å, b = 7.801 Å, c = 8.827 Å, α = 74.45 °, β = 72.12 °, γ = 66.92 °
Rb ×2 at 0.6434 0.4644 0.6883; neighbours 7 Se at 3.47–4.03 Å
Rb ×2 at 0.9076 0.7978 0.8761; neighbours 7 Se at 3.38–3.87 Å
Sn ×2 at 0.6412 0.9379 0.3095; neighbours 4 Se at 2.46–2.60 Å
Se ×2 at 0.2693 0.9494 0.4775; neighbours 2 Sn at 2.58–2.60 Å, 4 Rb at 3.52–4.03 Å
Se ×2 at 0.3753 0.8122 0.9306; neighbours 1 Sn at 2.46 Å, 5 Rb at 3.47–3.61 Å
Se ×2 at 0.1535 0.3940 0.7183; neighbours 1 Sn at 2.46 Å, 5 Rb at 3.38–3.64 Å
Volume 210.6 Å³ per formula unit, formation energy -6.36 eV per formula unit

Sr2YGaSn2O7
Space group P1 (No. 1), 26 atoms in the conventional cell
Cell: a = 5.798 Å, b = 6.025 Å, c = 12.012 Å, α = 96.00 °, β = 95.22 °, γ = 90.91 °
Sr ×1 at 0.3640 0.2697 0.3471; neighbours 4 O at 2.38–2.74 Å
Sr ×1 at 0.8857 0.9270 0.6893; neighbours 7 O at 2.39–3.04 Å
Sr ×1 at 0.8706 0.8569 0.3784; neighbours 4 O at 2.34–3.01 Å
Sr ×1 at 0.3423 0.3196 0.6714; neighbours 7 O at 2.46–3.21 Å
Y ×1 at 0.4663 0.3869 0.9945; neighbours 7 O at 2.23–2.89 Å
Y ×1 at 0.9767 0.9910 0.9945; neighbours 7 O at 2.25–2.76 Å
Ga ×1 at 0.3608 0.7889 0.5345; neighbours 4 O at 1.83–1.87 Å
Ga ×1 at 0.8462 0.4026 0.5178; neighbours 3 O at 1.98–2.10 Å
Sn ×1 at 0.4071 0.8777 0.8511; neighbours 5 O at 2.01–2.11 Å
Sn ×1 at 0.9923 0.4934 0.1623; neighbours 4 O at 2.12–2.21 Å
Sn ×1 at 0.9012 0.4453 0.8543; neighbours 5 O at 2.09–2.59 Å
Sn ×1 at 0.4883 0.9194 0.1043; neighbours 5 O at 1.94–2.41 Å
O ×1 at 0.2377 0.6523 0.0747; neighbours 2 Sn at 2.12 Å, 2 Y at 2.28–2.76 Å
O ×1 at 0.6670 0.7036 0.5219; neighbours 2 Ga at 1.87–2.10 Å, 2 Sr at 2.43–2.53 Å
O ×1 at 0.7642 0.7063 0.0694; neighbours 2 Sn at 2.11–2.17 Å, 2 Y at 2.39–2.60 Å
O ×1 at 0.8966 0.3510 0.6785; neighbours 1 Ga at 1.98 Å, 1 Sn at 2.13 Å, 3 Sr at 2.57–3.21 Å
O ×1 at 0.0695 0.7492 0.8418; neighbours 2 Sn at 2.08 Å, 1 Y at 2.33 Å, 1 Sr at 2.39 Å
O ×1 at 0.5300 0.5619 0.8331; neighbours 2 Sn at 2.04–2.28 Å, 1 Y at 2.36 Å, 1 Sr at 2.46 Å
O ×1 at 0.1604 0.5397 0.5052; neighbours 2 Ga at 1.87–2.01 Å, 3 Sr at 2.66–3.01 Å
O ×1 at 0.7039 0.0583 0.8578; neighbours 2 Sn at 2.01–2.59 Å, 2 Y at 2.25–2.89 Å, 1 Sr at 2.43 Å
O ×1 at 0.2230 0.1765 0.8680; neighbours 2 Sn at 2.11–2.50 Å, 2 Y at 2.25–2.51 Å, 2 Sr at 2.74–3.03 Å
O ×1 at 0.3597 0.9072 0.6831; neighbours 1 Ga at 1.85 Å, 1 Sn at 2.04 Å, 3 Sr at 2.51–3.04 Å
O ×1 at 0.2300 0.0270 0.4729; neighbours 1 Ga at 1.83 Å, 3 Sr at 2.38–2.83 Å
O ×1 at 0.5386 0.9437 0.2673; neighbours 1 Sn at 1.94 Å, 2 Sr at 2.34–2.38 Å
O ×1 at 0.2264 0.2157 0.1218; neighbours 2 Sn at 2.21–2.37 Å, 2 Y at 2.32–2.45 Å, 1 Sr at 2.74 Å
O ×1 at 0.7488 0.2319 0.0955; neighbours 2 Sn at 2.14–2.41 Å, 2 Y at 2.23–2.30 Å
Volume 207.7 Å³ per formula unit, formation energy -31.72 eV per formula unit

FeTeCl7
Space group P1 (No. 1), 18 atoms in the conventional cell
Cell: a = 6.449 Å, b = 8.259 Å, c = 9.796 Å, α = 85.54 °, β = 77.36 °, γ = 82.24 °
Fe ×1 at 0.5025 0.1188 0.1155; neighbours 4 Cl at 2.14–2.22 Å
Fe ×1 at 0.7503 0.5430 0.5719; neighbours 4 Cl at 2.15–2.22 Å
Te ×1 at 0.9464 0.5019 0.0918; neighbours 3 Cl at 2.29 Å
Te ×1 at 0.1940 0.9267 0.5474; neighbours 3 Cl at 2.30 Å
Cl ×1 at 0.8401 0.1714 0.0584; neighbours 1 Fe at 2.22 Å
Cl ×1 at 0.2995 0.3344 0.2153; neighbours 1 Fe at 2.22 Å
Cl ×1 at 0.4969 0.9124 0.2754; neighbours 1 Fe at 2.22 Å
Cl ×1 at 0.3993 0.0444 0.9388; neighbours 1 Fe at 2.14 Å
Cl ×1 at 0.0596 0.7436 0.1314; neighbours 1 Te at 2.30 Å
Cl ×1 at 0.1742 0.4727 0.8773; neighbours 1 Te at 2.29 Å
Cl ×1 at 0.6599 0.6251 0.0019; neighbours 1 Te at 2.30 Å
Cl ×1 at 0.0886 0.5933 0.5146; neighbours 1 Fe at 2.22 Å
Cl ×1 at 0.5488 0.7598 0.6722; neighbours 1 Fe at 2.22 Å
Cl ×1 at 0.6489 0.4981 0.3778; neighbours 1 Fe at 2.21 Å
Cl ×1 at 0.7163 0.3336 0.7159; neighbours 1 Fe at 2.15 Å
Cl ×1 at 0.3152 0.1691 0.5734; neighbours 1 Te at 2.30 Å
Cl ×1 at 0.9808 0.9202 0.7681; neighbours 1 Te at 2.30 Å
Cl ×1 at 0.9254 0.0405 0.4352; neighbours 1 Te at 2.31 Å
Volume 251.9 Å³ per formula unit, formation energy -7.60 eV per formula unit